# Relaxed crystal structures (computed, from a machine-learned potential, ±1.2 kcal/mol per atom)

### Ce9CuIn2
Space group Pmn2_1 (No. 31), 24 atoms in the conventional cell
Cell: a = 5.310 Å, b = 10.088 Å, c = 13.137 Å
Ce ×2 at 0.0000 0.7761 0.4874; neighbours 4 In at 3.41–3.62 Å, 12 Ce at 3.43–5.09 Å
Ce ×2 at 0.5000 0.8650 0.9153; neighbours 13 Ce at 2.98–4.83 Å, 2 Cu at 3.09 Å, 1 In at 3.24 Å
Ce ×2 at 0.5000 0.6676 0.0841; neighbours 13 Ce at 2.98–4.65 Å, 2 Cu at 3.17 Å, 1 In at 3.31 Å
Ce ×2 at 0.5000 0.5019 0.8375; neighbours 11 Ce at 3.23–4.59 Å, 3 In at 3.37–3.77 Å, 2 Cu at 3.79 Å
Ce ×2 at 0.5000 0.0062 0.2082; neighbours 13 Ce at 3.19–5.09 Å, 3 In at 3.29–3.48 Å
Ce ×2 at 0.0000 0.8317 0.2213; neighbours 13 Ce at 3.19–4.83 Å, 3 In at 3.31–3.69 Å, 1 Cu at 3.63 Å
Ce ×2 at 0.0000 0.6417 0.7482; neighbours 1 Cu at 2.87 Å, 11 Ce at 3.23–4.75 Å, 3 In at 3.29–3.66 Å
Ce ×2 at 0.5000 0.5344 0.5489; neighbours 1 Cu at 2.81 Å, 2 In at 3.20–3.29 Å, 12 Ce at 3.38–4.78 Å
Ce ×2 at 0.0000 0.9998 0.9826; neighbours 1 Cu at 2.86 Å, 14 Ce at 3.11–4.78 Å, 2 In at 3.17–3.57 Å
In ×2 at 0.0000 0.2969 0.8345; neighbours 11 Ce at 3.29–3.66 Å
In ×2 at 0.0000 0.1925 0.1730; neighbours 11 Ce at 3.17–3.77 Å
Cu ×2 at 0.0000 0.7184 0.9587; neighbours 10 Ce at 2.81–3.79 Å
Volume 351.8 Å³ per formula unit, formation energy −52 kcal/mol

---

### CeCu5In7
Space group Imm2 (No. 44), 26 atoms in the conventional cell
Cell: a = 5.520 Å, b = 9.352 Å, c = 9.317 Å
Ce ×2 at 0.0000 0.0000 1.0000; neighbours 10 In at 3.15–3.48 Å, 10 Cu at 3.50–3.62 Å
In ×2 at 0.0000 0.0000 0.6549; neighbours 4 Cu at 2.92 Å, 9 In at 2.95–3.50 Å, 1 Ce at 3.21 Å
In ×2 at 0.0000 0.0000 0.3385; neighbours 6 Cu at 2.78–2.94 Å, 7 In at 2.95–3.42 Å, 1 Ce at 3.15 Å
In ×4 at 0.5000 0.1581 0.4872; neighbours 5 Cu at 2.74–2.95 Å, 8 In at 2.96–3.50 Å, 1 Ce at 3.20 Å
In ×2 at 0.5000 0.0000 0.7720; neighbours 4 Cu at 2.75 Å, 6 In at 2.92–3.04 Å, 2 Ce at 3.48 Å
In ×4 at 0.0000 0.6999 0.5128; neighbours 5 Cu at 2.66–2.83 Å, 5 In at 2.92–3.24 Å, 2 Ce at 3.34 Å
Cu ×8 at 0.7561 0.7553 0.2509; neighbours 7 In at 2.66–2.95 Å, 3 Cu at 2.69–2.83 Å, 2 Ce at 3.54–3.62 Å
Cu ×2 at 0.5000 0.0000 0.2310; neighbours 4 Cu at 2.70 Å, 6 In at 2.76–2.94 Å, 2 Ce at 3.50 Å
Volume 240.5 Å³ per formula unit, formation energy −72 kcal/mol

---

### CeCuIn
Space group P-62m (No. 189), 9 atoms in the conventional cell
Cell: a = 7.403 Å, c = 4.235 Å
Ce ×3 at 0.0000 0.5809 0.5000; neighbours 5 Cu at 3.07–3.10 Å, 6 In at 3.28–3.43 Å, 6 Ce at 3.84–4.23 Å
In ×3 at 0.7575 0.7575 0.0000; neighbours 4 Cu at 2.78–2.86 Å, 2 In at 3.11 Å, 6 Ce at 3.28–3.43 Å
Cu ×2 at 0.3333 0.6667 0.0000; neighbours 3 In at 2.86 Å, 6 Ce at 3.07 Å
Cu ×1 at 0.0000 0.0000 0.5000; neighbours 6 In at 2.78 Å, 3 Ce at 3.10 Å
Volume 67.0 Å³ per formula unit, formation energy −33 kcal/mol

---

### Ce2CuIn3
Space group Pmm2 (No. 25), 6 atoms in the conventional cell
Cell: a = 3.757 Å, b = 4.788 Å, c = 8.320 Å
Ce ×1 at 0.5000 0.0000 0.0104; neighbours 2 Cu at 3.25 Å, 10 In at 3.35–3.53 Å, 8 Ce at 3.76–4.92 Å
Ce ×1 at 0.5000 0.5000 0.4937; neighbours 8 In at 3.22–3.41 Å, 4 Cu at 3.34 Å, 8 Ce at 3.76–4.92 Å
In ×1 at 0.0000 0.5000 0.8358; neighbours 3 In at 2.85–2.86 Å, 6 Ce at 3.37–3.41 Å
In ×1 at 0.0000 0.5000 0.1800; neighbours 2 Cu at 2.70 Å, 1 In at 2.86 Å, 6 Ce at 3.22–3.35 Å
In ×1 at 0.0000 0.0000 0.6507; neighbours 1 Cu at 2.67 Å, 2 In at 2.85 Å, 6 Ce at 3.31–3.53 Å
Cu ×1 at 0.0000 0.0000 0.3293; neighbours 3 In at 2.67–2.70 Å, 6 Ce at 3.25–3.34 Å
Volume 149.6 Å³ per formula unit, formation energy −76 kcal/mol

---

### CeCuIn
Space group P-6m2 (No. 187), 3 atoms in the conventional cell
Cell: a = 4.691 Å, c = 3.663 Å
Ce ×1 at 0.6667 0.3333 0.5000; neighbours 6 In at 3.27 Å, 6 Cu at 3.27 Å, 8 Ce at 3.66–4.69 Å
In ×1 at 0.3333 0.6667 0.0000; neighbours 3 Cu at 2.71 Å, 6 Ce at 3.27 Å
Cu ×1 at 0.0000 0.0000 0.0000; neighbours 3 In at 2.71 Å, 6 Ce at 3.27 Å
Volume 69.8 Å³ per formula unit, formation energy −30 kcal/mol

---

### CeCu5In
Space group Pnma (No. 62), 28 atoms in the conventional cell
Cell: a = 8.275 Å, b = 5.024 Å, c = 10.540 Å
Ce ×4 at 0.7553 0.7500 0.0590; neighbours 15 Cu at 2.92–3.35 Å, 4 In at 3.29–3.38 Å, 6 Ce at 4.93–5.07 Å
In ×4 at 0.6398 0.7500 0.3604; neighbours 10 Cu at 2.64–3.03 Å, 4 Ce at 3.29–3.38 Å
Cu ×8 at 0.5685 0.0008 0.8110; neighbours 7 Cu at 2.49–2.55 Å, 2 In at 2.77–2.79 Å, 3 Ce at 3.26–3.29 Å
Cu ×4 at 0.9153 0.7500 0.5160; neighbours 8 Cu at 2.50–3.08 Å, 1 In at 2.81 Å, 3 Ce at 2.92 Å
Cu ×4 at 0.5600 0.7500 0.6033; neighbours 5 Cu at 2.53–3.08 Å, 3 In at 2.64–3.03 Å, 3 Ce at 2.98–3.05 Å
Cu ×4 at 0.8193 0.7500 0.7452; neighbours 7 Cu at 2.49–2.62 Å, 2 In at 2.81 Å, 3 Ce at 3.25–3.35 Å
Volume 109.5 Å³ per formula unit, formation energy −45 kcal/mol